Cs3As polymorphs (calculated, machine-learned potential, ±7 meV/atom)

a) P6_3cm, 180.6 Å³ per formula unit, energy above the lowest 0 meV/atom; a = 10.646 Å, c = 11.042 Å
   Cs (0.631, 0.000, 0.510): 4 As at 3.71–4.14 Å, 14 Cs at 3.74–6.09 Å
   Cs (0.708, 0.000, 0.180): 4 As at 3.70–4.45 Å, 12 Cs at 3.74–5.75 Å
   Cs (0.000, 0.000, 0.431): 3 As at 3.61 Å, 14 Cs at 4.02–6.09 Å
   Cs (0.667, 0.333, 0.288): 3 As at 3.64 Å, 14 Cs at 3.97–5.75 Å
   As (0.000, 0.327, 0.346): 11 Cs at 3.61–4.45 Å
b) P6_3/mmc, 171.6 Å³ per formula unit, energy above the lowest 77 meV/atom; a = 8.229 Å, c = 5.853 Å
   Cs (0.365, 0.182, 0.750): 4 As at 3.63–4.12 Å, 16 Cs at 3.73–5.97 Å
   As (0.667, 0.333, 0.250): 12 Cs at 3.63–4.12 Å

Cs3Bi2Cl9 polymorphs

1) Pnma, 448.8 Å³ per formula unit, relative energy 0 meV/atom; a = 18.326 Å, b = 7.518 Å, c = 13.032 Å
   Cs: 12 Cl at 3.57–3.87 Å
   Bi: 6 Cl at 2.54–2.85 Å
   Cl: 1 to 2 Bi at 2.54–2.85 Å, 4 Cs at 3.57–3.87 Å
2) P-3m1, 455.6 Å³ per formula unit, relative energy 4 meV/atom; a = 7.514 Å, c = 9.318 Å
   Cs: 12 Cl at 3.71–3.85 Å
   Bi: 6 Cl at 2.56–2.82 Å
   Cl: 1 to 2 Bi at 2.56–2.82 Å, 4 Cs at 3.71–3.85 Å

Cs3Bi2I9 polymorphs (±2 kcal/mol)

A) C2/c, 626.6 Å³ per formula unit, energy above the lowest 0.0 kcal/mol; a = 8.260 Å, b = 14.355 Å, c = 21.182 Å, β = 93.7 °
   Cs (0.500, 0.488, 0.250): 12 I at 3.92–4.77 Å
   Cs (0.508, 0.170, 0.576): 12 I at 3.88–4.77 Å
   Bi (0.516, 0.162, 0.156): 6 I at 2.92–3.25 Å
   I (0.771, 0.423, 0.568): 1 Bi at 2.92 Å, 4 Cs at 3.88–4.77 Å
   I (0.765, 0.246, 0.266): 2 Bi at 3.18–3.25 Å, 4 Cs at 3.93–4.77 Å
   I (0.973, 0.164, 0.917): 1 Bi at 2.94 Å, 4 Cs at 3.99–4.28 Å
   I (0.790, 0.081, 0.091): 1 Bi at 2.95 Å, 4 Cs at 3.92–4.36 Å
   I (0.000, 0.486, 0.250): 2 Bi at 3.23 Å, 4 Cs at 4.13–4.32 Å
B) P6_3/mmc, 624.6 Å³ per formula unit, energy above the lowest 0.3 kcal/mol; a = 8.307 Å, c = 20.904 Å
   Cs (0.667, 0.333, 0.922): 12 I at 4.13–4.25 Å
   Cs (0.000, 0.000, 0.750): 12 I at 4.16–4.24 Å
   Bi (0.667, 0.333, 0.344): 6 I at 2.93–3.21 Å
   I (0.839, 0.677, 0.080): 1 Bi at 2.93 Å, 4 Cs at 4.13–4.24 Å
   I (0.981, 0.491, 0.750): 2 Bi at 3.21 Å, 4 Cs at 4.16–4.25 Å

Cs3BiCl6 polymorphs (±1.5 kcal/mol)

1) Fm-3m, 399.4 Å³ per formula unit, energy above the lowest 21.6 kcal/mol
   Cs: 6 to 12 Cl at 3.17–4.14 Å
   Bi: 6 Cl at 2.68 Å
   Cl: 1 Bi at 2.68 Å, 5 Cs at 3.17–4.14 Å
2) C2/c, 346.4 Å³ per formula unit, energy above the lowest 0.0 kcal/mol
   Cs: 8 to 11 Cl at 3.32–4.33 Å
   Bi: 6 Cl at 2.68–2.72 Å
   Cl: 1 Bi at 2.68–2.72 Å, 4 to 5 Cs at 3.32–4.33 Å